# Relaxed crystal structures (computed, machine-learned potential, ±5 kJ/mol per atom)

Cs2Mo3P5O19
Space group P2_1/m (No. 11), 58 atoms in the conventional cell
Cell: a = 6.448 Å, b = 14.477 Å, c = 9.671 Å, β = 105.32 °
Cs ×2 at 0.5000 0.5000 0.0000; neighbours 14 O at 2.89–3.69 Å
Cs ×2 at 0.5504 0.7500 0.3701; neighbours 13 O at 3.17–4.02 Å
Mo ×2 at 0.8741 0.7500 0.0349; neighbours 6 O at 2.03–2.09 Å
Mo ×4 at 0.2205 0.6264 0.6428; neighbours 6 O at 1.84–2.07 Å
P ×2 at 0.3332 0.7500 0.9474; neighbours 4 O at 1.52–1.54 Å
P ×4 at 0.7687 0.6019 0.7361; neighbours 4 O at 1.49–1.62 Å
P ×4 at 0.9930 0.4335 0.7108; neighbours 4 O at 1.49–1.61 Å
O ×2 at 0.1944 0.7500 0.0521; neighbours 1 P at 1.52 Å, 1 Mo at 2.03 Å, 1 Cs at 3.32 Å
O ×4 at 0.2911 0.6626 0.8536; neighbours 1 P at 1.54 Å, 1 Mo at 2.04 Å, 1 Cs at 2.89 Å
O ×2 at 0.5614 0.7500 0.0446; neighbours 1 P at 1.52 Å, 1 Mo at 2.04 Å, 3 Cs at 3.17–3.65 Å
O ×4 at 0.8011 0.6504 0.8766; neighbours 1 P at 1.49 Å, 1 Mo at 2.06 Å, 1 Cs at 3.34 Å
O ×4 at 0.8982 0.6367 0.6358; neighbours 1 P at 1.52 Å, 1 Mo at 2.07 Å, 1 Cs at 3.36 Å
O ×4 at 0.5346 0.5954 0.6530; neighbours 1 P at 1.51 Å, 1 Mo at 2.05 Å, 2 Cs at 3.56–3.69 Å
O ×4 at 0.8495 0.4981 0.7840; neighbours 2 P at 1.61 Å, 1 Cs at 3.45 Å
O ×4 at 0.1855 0.4914 0.6993; neighbours 1 P at 1.53 Å, 1 Mo at 2.06 Å, 2 Cs at 3.08–4.02 Å
O ×4 at 0.0668 0.3529 0.8072; neighbours 1 P at 1.49 Å, 1 Mo at 2.09 Å, 2 Cs at 3.61–3.67 Å
O ×4 at 0.8451 0.4075 0.5677; neighbours 1 P at 1.51 Å, 1 Mo at 2.03 Å, 1 Cs at 3.59 Å
O ×2 at 0.2392 0.7500 0.6047; neighbours 2 Mo at 1.84 Å, 1 Cs at 3.40 Å
Volume 435.4 Å³ per formula unit, formation energy -6606 kJ/mol

---

MgHBO3
Space group P2_1/c (No. 14), 48 atoms in the conventional cell
Cell: a = 3.107 Å, b = 10.354 Å, c = 12.543 Å, β = 95.99 °
Mg ×4 at 0.7910 0.0791 0.0871; neighbours 6 O at 2.03–2.15 Å
Mg ×4 at 0.2626 0.3628 0.9953; neighbours 6 O at 2.02–2.19 Å
B ×4 at 0.7379 0.1686 0.8624; neighbours 3 O at 1.35–1.41 Å
B ×4 at 0.8745 0.0489 0.6935; neighbours 3 O at 1.35–1.38 Å
H ×4 at 0.3587 0.2421 0.1616; neighbours 1 O at 0.96 Å
H ×4 at 0.8165 0.1174 0.3037; neighbours 1 O at 1.00 Å
O ×4 at 0.7198 0.0616 0.9236; neighbours 1 B at 1.35 Å, 3 Mg at 2.05–2.15 Å
O ×4 at 0.7235 0.2918 0.9000; neighbours 1 B at 1.36 Å, 2 Mg at 2.09 Å
O ×4 at 0.7729 0.1559 0.7518; neighbours 2 B at 1.38–1.41 Å
O ×4 at 0.8965 0.4503 0.7519; neighbours 1 H at 1.00 Å, 1 B at 1.38 Å, 1 Mg at 2.08 Å
O ×4 at 0.7813 0.0437 0.5858; neighbours 1 B at 1.35 Å, 3 Mg at 2.11–2.19 Å
O ×4 at 0.2934 0.2948 0.5911; neighbours 1 H at 0.96 Å, 3 Mg at 2.02 Å
Volume 50.2 Å³ per formula unit, formation energy -1477 kJ/mol

---

Fe3VP6O24
Space group R3 (No. 146), 102 atoms in the conventional cell
Cell: a = 8.088 Å, c = 21.351 Å
V ×3 at 0.0000 0.0000 0.8641; neighbours 6 O at 1.80–1.87 Å
Fe ×3 at 0.3333 0.6667 0.8075; neighbours 6 O at 1.85 Å
Fe ×3 at 0.6667 0.3333 0.6916; neighbours 6 O at 1.96–1.98 Å
Fe ×3 at 0.6667 0.3333 0.9810; neighbours 6 O at 1.84–1.87 Å
P ×9 at 0.7173 0.7275 0.7505; neighbours 4 O at 1.49–1.57 Å
P ×9 at 0.0494 0.6611 0.9181; neighbours 4 O at 1.49–1.56 Å
O ×9 at 0.5559 0.8055 0.9688; neighbours 1 P at 1.49 Å, 1 Fe at 1.98 Å
O ×9 at 0.4994 0.6475 0.7520; neighbours 1 P at 1.54 Å, 1 Fe at 1.85 Å
O ×9 at 0.7603 0.5705 0.7399; neighbours 1 P at 1.49 Å, 1 Fe at 1.96 Å
O ×9 at 0.8013 0.8322 0.8114; neighbours 1 P at 1.51 Å, 1 V at 1.87 Å
O ×9 at 0.1300 0.6435 0.8544; neighbours 1 P at 1.55 Å, 1 Fe at 1.85 Å
O ×9 at 0.9648 0.7953 0.9083; neighbours 1 P at 1.56 Å, 1 V at 1.80 Å
O ×9 at 0.8832 0.4577 0.9299; neighbours 1 P at 1.54 Å, 1 Fe at 1.87 Å
O ×9 at 0.0944 0.2170 0.6959; neighbours 1 P at 1.57 Å, 1 Fe at 1.84 Å
Volume 403.2 Å³ per formula unit, formation energy -6485 kJ/mol
Same arrangement of atoms: Sn3WP6O24, Fe3WP6O24, Co3WP6O24, CoMn3P6O24

---

Na3MgNb5Si3P6O36
Space group P3c1 (No. 158), 108 atoms in the conventional cell
Cell: a = 8.676 Å, c = 22.074 Å
Na ×2 at 0.3333 0.6667 0.4992; neighbours 6 O at 2.52 Å
Na ×2 at 0.0000 0.0000 0.8288; neighbours 6 O at 2.34–2.62 Å
Na ×2 at 0.6667 0.3333 0.1641; neighbours 6 O at 2.42–2.48 Å
Mg ×2 at 0.0000 0.0000 0.6920; neighbours 6 O at 2.02–2.09 Å
Nb ×2 at 0.3333 0.6667 0.3565; neighbours 6 O at 1.93–1.96 Å
Nb ×2 at 0.3333 0.6667 0.6443; neighbours 6 O at 1.93–1.99 Å
Nb ×2 at 0.0000 0.0000 0.9781; neighbours 6 O at 1.92–1.99 Å
Nb ×2 at 0.6667 0.3333 0.0200; neighbours 6 O at 1.89–2.02 Å
Nb ×2 at 0.6667 0.3333 0.3087; neighbours 6 O at 1.89–2.05 Å
Si ×6 at 0.9523 0.3307 0.9152; neighbours 4 O at 1.60–1.62 Å
P ×6 at 0.6250 0.6666 0.2498; neighbours 4 O at 1.48–1.56 Å
P ×6 at 0.2868 0.0018 0.5874; neighbours 4 O at 1.47–1.57 Å
O ×6 at 0.5110 0.6541 0.3050; neighbours 1 P at 1.54 Å, 1 Nb at 1.96 Å
O ×6 at 0.1433 0.6564 0.6929; neighbours 1 P at 1.56 Å, 1 Nb at 1.93 Å
O ×6 at 0.2071 0.0205 0.6439; neighbours 1 P at 1.47 Å, 1 Mg at 2.02 Å
O ×6 at 0.8006 0.9725 0.0303; neighbours 1 P at 1.55 Å, 1 Nb at 1.99 Å
O ×6 at 0.8658 0.3726 0.9731; neighbours 1 Si at 1.61 Å, 1 Nb at 1.89 Å
O ×6 at 0.4727 0.3101 0.3547; neighbours 1 Si at 1.62 Å, 1 Nb at 1.89 Å
O ×6 at 0.3373 0.4911 0.4090; neighbours 1 Si at 1.61 Å, 1 Nb at 1.93 Å, 1 Na at 2.52 Å
O ×6 at 0.3172 0.8384 0.5885; neighbours 1 P at 1.57 Å, 1 Nb at 1.99 Å, 1 Na at 2.52 Å
O ×6 at 0.0314 0.8318 0.7522; neighbours 1 P at 1.48 Å, 1 Mg at 2.09 Å, 1 Na at 2.34 Å
O ×6 at 0.9538 0.1484 0.9253; neighbours 1 Si at 1.60 Å, 1 Nb at 1.92 Å, 1 Na at 2.62 Å
O ×6 at 0.6951 0.1674 0.0773; neighbours 1 P at 1.55 Å, 1 Nb at 2.02 Å, 1 Na at 2.48 Å
O ×6 at 0.6371 0.4957 0.2482; neighbours 1 P at 1.54 Å, 1 Nb at 2.05 Å, 1 Na at 2.42 Å
Volume 719.5 Å³ per formula unit, formation energy -14505 kJ/mol
Same arrangement of atoms: Na3CaNb5Si3P6O36

---

Na4MnO4
Space group P-1 (No. 2), 18 atoms in the conventional cell
Cell: a = 5.560 Å, b = 5.797 Å, c = 8.489 Å, α = 87.76 °, β = 70.99 °, γ = 67.95 °
Na ×2 at 0.4503 0.7746 0.5664; neighbours 5 O at 2.28–2.40 Å
Na ×2 at 0.9310 0.2679 0.6143; neighbours 6 O at 2.33–2.92 Å
Na ×2 at 0.7488 0.7352 0.1716; neighbours 5 O at 2.34–2.61 Å
Na ×2 at 0.7134 0.2500 0.0232; neighbours 4 O at 2.28–2.34 Å
Mn ×2 at 0.1030 0.2179 0.2465; neighbours 4 O at 1.78–1.79 Å
O ×2 at 0.1761 0.5272 0.6182; neighbours 1 Mn at 1.78 Å, 5 Na at 2.28–2.39 Å
O ×2 at 0.6918 0.9919 0.6449; neighbours 1 Mn at 1.79 Å, 5 Na at 2.37–2.53 Å
O ×2 at 0.9488 0.0204 0.1982; neighbours 1 Mn at 1.79 Å, 5 Na at 2.29–2.38 Å
O ×2 at 0.2465 0.3911 0.0897; neighbours 1 Mn at 1.79 Å, 5 Na at 2.28–2.92 Å
Volume 119.3 Å³ per formula unit, formation energy -1533 kJ/mol

---

CoSe2O5
Space group Pbcn (No. 60), 32 atoms in the conventional cell
Cell: a = 6.767 Å, b = 10.340 Å, c = 6.043 Å
Co ×4 at 0.0000 0.5621 0.7500; neighbours 6 O at 2.09–2.11 Å
Se ×8 at 0.6304 0.6539 0.4681; neighbours 3 O at 1.66–1.82 Å
O ×4 at 0.0000 0.9321 0.7500; neighbours 2 Se at 1.82 Å
O ×8 at 0.1600 0.5664 0.0472; neighbours 1 Se at 1.69 Å, 2 Co at 2.10 Å
O ×8 at 0.1943 0.7103 0.6601; neighbours 1 Se at 1.66 Å, 1 Co at 2.09 Å
Volume 105.7 Å³ per formula unit, formation energy -793 kJ/mol

---

Cu13Fe2Ge2S16
Space group P-43m (No. 215), 66 atoms in the conventional cell
Cell: a = 10.491 Å
Fe ×4 at 0.2471 0.7529 0.2471; neighbours 4 S at 2.22–2.25 Å
Cu ×6 at 0.5000 0.5000 0.2489; neighbours 4 S at 2.28–2.30 Å
Cu ×6 at 0.0000 0.7443 0.0000; neighbours 4 S at 2.25–2.33 Å
Cu ×1 at 0.5000 0.5000 0.5000; neighbours 4 S at 2.34 Å
Cu ×1 at 0.0000 0.0000 0.0000; neighbours 4 S at 2.35 Å
Cu ×12 at 0.5000 0.0000 0.2448; neighbours 4 S at 2.25–2.30 Å
Ge ×4 at 0.7457 0.7457 0.2543; neighbours 4 S at 2.23–2.27 Å
S ×12 at 0.3735 0.8732 0.1268; neighbours 1 Fe at 2.22 Å, 3 Cu at 2.25 Å
S ×12 at 0.8750 0.6265 0.3735; neighbours 1 Ge at 2.23 Å, 3 Cu at 2.28–2.30 Å
S ×4 at 0.3710 0.6290 0.3710; neighbours 1 Fe at 2.25 Å, 4 Cu at 2.30–2.34 Å
S ×4 at 0.8707 0.8707 0.1293; neighbours 1 Ge at 2.27 Å, 4 Cu at 2.33–2.35 Å
Volume 577.3 Å³ per formula unit, formation energy -1181 kJ/mol

---

NaAgF4
Space group I4/mcm (No. 140), 24 atoms in the conventional cell
Cell: a = 5.472 Å, c = 10.413 Å
Na ×4 at 0.0000 0.0000 0.2500; neighbours 8 F at 2.39 Å
Ag ×4 at 0.0000 0.5000 0.0000; neighbours 4 F at 1.90 Å
F ×16 at 0.8228 0.3228 0.1265; neighbours 1 Ag at 1.90 Å, 2 Na at 2.39 Å
Volume 78.0 Å³ per formula unit, formation energy -1006 kJ/mol
Same arrangement of atoms: CaPdF4, BaPdF4, LiCuF4, SrPdF4

* * *

# Relaxed crystal structures (±0.05 eV/atom)

### RbK2SbI6
Space group Fm-3m (No. 225), 40 atoms in the conventional cell
Cell: a = 12.619 Å
K ×8 at 0.7500 0.2500 0.2500
Rb ×4 at 0.5000 0.0000 0.0000; neighbours 6 I at 3.34 Å
Sb ×4 at 0.5000 0.5000 0.0000; neighbours 6 I at 2.97 Å
I ×24 at 0.2350 0.5000 0.5000; neighbours 1 Sb at 2.97 Å, 1 Rb at 3.34 Å
Volume 502.4 Å³ per formula unit, formation energy -0.997 eV/atom

### K6InP3
Space group P1 (No. 1), 20 atoms in the conventional cell
Cell: a = 8.854 Å, b = 8.869 Å, c = 9.797 Å, α = 81.64 °, β = 72.66 °, γ = 60.26 °
K ×1 at 0.7348 0.8709 0.3833; neighbours 4 P at 3.24–3.42 Å, 8 K at 3.53–5.01 Å, 2 In at 3.63–4.23 Å
K ×1 at 0.2550 0.1482 0.6069; neighbours 4 P at 3.22–3.47 Å, 10 K at 3.51–5.07 Å, 2 In at 3.67–4.30 Å
K ×1 at 0.9694 0.1815 0.3759; neighbours 4 P at 3.26–3.57 Å, 8 K at 3.62–4.98 Å, 2 In at 3.64–4.19 Å
K ×1 at 0.0230 0.7988 0.6058; neighbours 4 P at 3.28–3.46 Å, 10 K at 3.57–5.07 Å, 2 In at 3.64–4.24 Å
K ×1 at 0.6269 0.5504 0.6023; neighbours 4 P at 3.27–3.44 Å, 10 K at 3.58–4.99 Å, 2 In at 3.60–4.27 Å
K ×1 at 0.4030 0.4344 0.4060; neighbours 7 K at 3.32–4.36 Å, 4 P at 3.35–3.41 Å, 2 In at 3.63–4.04 Å
K ×1 at 0.8659 0.5150 0.8675; neighbours 4 P at 3.27–3.47 Å, 8 K at 3.39–4.77 Å
K ×1 at 0.1174 0.4940 0.1486; neighbours 4 P at 3.14–3.56 Å, 8 K at 3.32–3.96 Å
K ×1 at 0.7597 0.9063 0.0141; neighbours 4 P at 3.25–3.66 Å, 2 In at 3.44–3.51 Å, 7 K at 3.52–4.15 Å
K ×1 at 0.2285 0.1281 0.9974; neighbours 8 K at 3.20–5.03 Å, 4 P at 3.27–3.67 Å, 2 In at 3.50–3.54 Å
K ×1 at 0.5641 0.3819 0.0542; neighbours 10 K at 3.32–5.03 Å, 4 P at 3.33–3.84 Å, 2 In at 3.69–4.04 Å
K ×1 at 0.2410 0.8004 0.8839; neighbours 8 K at 3.20–4.77 Å, 4 P at 3.26–3.71 Å
In ×1 at 0.5854 0.1712 0.7454; neighbours 3 P at 2.53 Å, 9 K at 3.44–4.23 Å
In ×1 at 0.4215 0.8234 0.2476; neighbours 3 P at 2.51–2.56 Å, 9 K at 3.50–4.30 Å
P ×1 at 0.2874 0.4488 0.7698; neighbours 1 In at 2.54 Å, 8 K at 3.26–3.56 Å
P ×1 at 0.7188 0.5530 0.2372; neighbours 1 In at 2.52 Å, 8 K at 3.16–3.66 Å
P ×1 at 0.5956 0.8820 0.7412; neighbours 1 In at 2.53 Å, 8 K at 3.27–3.48 Å
P ×1 at 0.3898 0.1243 0.2582; neighbours 1 In at 2.56 Å, 8 K at 3.22–3.45 Å
P ×1 at 0.8673 0.1724 0.7572; neighbours 1 In at 2.54 Å, 8 K at 3.22–3.71 Å
P ×1 at 0.1549 0.7982 0.2363; neighbours 1 In at 2.51 Å, 8 K at 3.14–3.84 Å
Volume 318.8 Å³ per formula unit, formation energy -0.429 eV/atom

### YCrFe11
Space group Imm2 (No. 44), 26 atoms in the conventional cell
Cell: a = 4.728 Å, b = 8.385 Å, c = 8.499 Å
Y ×2 at 0.0000 0.0000 0.0047; neighbours 19 Fe at 2.99–3.23 Å, 1 Cr at 3.14 Å, 2 Y at 4.73 Å
Cr ×2 at 0.0000 0.0000 0.6353; neighbours 13 Fe at 2.31–2.89 Å, 1 Y at 3.14 Å
Fe ×4 at 0.0000 0.2815 0.4992; neighbours 9 Fe at 2.44–2.69 Å, 1 Cr at 2.63 Å, 2 Y at 2.99 Å
Fe ×2 at 0.5000 0.0000 0.7702; neighbours 8 Fe at 2.41–2.67 Å, 2 Cr at 2.63 Å, 2 Y at 3.09 Å
Fe ×2 at 0.5000 0.0000 0.2302; neighbours 10 Fe at 2.42–2.69 Å, 2 Y at 3.04 Å
Fe ×8 at 0.7497 0.7508 0.7503; neighbours 9 Fe at 2.36–2.61 Å, 1 Cr at 2.59 Å, 2 Y at 3.19–3.23 Å
Fe ×2 at 0.0000 0.0000 0.3638; neighbours 1 Cr at 2.31 Å, 12 Fe at 2.60–2.88 Å, 1 Y at 3.05 Å
Fe ×4 at 0.5000 0.8577 0.4982; neighbours 11 Fe at 2.39–2.88 Å, 2 Cr at 2.89 Å, 1 Y at 3.00 Å
Volume 168.5 Å³ per formula unit, formation energy 0.025 eV/atom

### Cu2HgGeSe4
Space group I-42m (No. 121), 16 atoms in the conventional cell
Cell: a = 5.731 Å, c = 11.047 Å
Cu ×4 at 0.0000 0.5000 0.7500; neighbours 4 Se at 2.40 Å
Hg ×2 at 0.0000 0.0000 0.0000; neighbours 4 Se at 2.64 Å
Ge ×2 at 0.0000 0.0000 0.5000; neighbours 4 Se at 2.38 Å
Se ×8 at 0.7706 0.2294 0.6338; neighbours 1 Ge at 2.38 Å, 2 Cu at 2.40 Å, 1 Hg at 2.64 Å
Volume 181.4 Å³ per formula unit, formation energy -0.356 eV/atom
Same arrangement of atoms: Cu2CdSiTe4, ZnCu2SnSe4, Cu2FeSiSe4, Cu2HgSnS4